## Crystal structures (calculated, machine-learned potential, ±0.05 eV/atom)

### Mn2Fe3VP6O24
Space group R3 (No. 146), 108 atoms in the conventional cell
Cell: a = 8.509 Å, c = 20.707 Å
Mn ×3 at 0.3333 0.6667 0.6674
Mn ×3 at 0.3333 0.6667 0.1685
V ×3 at 0.3333 0.6667 0.5194
Fe ×3 at 0.3333 0.6667 0.0215
Fe ×3 at 0.3333 0.6667 0.8131
Fe ×3 at 0.3333 0.6667 0.3097
P ×9 at 0.6652 0.6270 0.0819
P ×9 at 0.2966 0.2924 0.2497
O ×9 at 0.5306 0.6741 0.3563
O ×9 at 0.8327 0.8145 0.0786
O ×9 at 0.3415 0.8505 0.4763
O ×9 at 0.4934 0.6363 0.0930
O ×9 at 0.5361 0.8555 0.8562
O ×9 at 0.4940 0.3240 0.2522
O ×9 at 0.3130 0.4797 0.2444
O ×9 at 0.3184 0.4602 0.9781
Volume 432.8 Å³ per formula unit, formation energy -2.319 eV/atom

### NdAg2Cd
Space group Fm-3m (No. 225), 16 atoms in the conventional cell
Cell: a = 7.025 Å
Nd ×4 at 0.5000 0.0000 0.0000
Cd ×4 at 0.0000 0.0000 0.0000
Ag ×8 at 0.2500 0.7500 0.7500
Volume 86.7 Å³ per formula unit, formation energy -0.264 eV/atom

### Li5V3P8O29
Space group P1 (No. 1), 90 atoms in the conventional cell
Cell: a = 9.501 Å, b = 9.520 Å, c = 13.937 Å, α = 86.39 °, β = 86.62 °, γ = 60.41 °
Li: neighbours 4 to 5 O at 1.84–2.48 Å
V: neighbours 6 O at 1.77–2.03 Å
P: neighbours 4 O at 1.47–1.60 Å
O: neighbours 1 to 2 P at 1.47–1.60 Å, 0 to 3 Li at 1.84–2.48 Å, 0 to 1 V at 1.77–2.03 Å
Volume 546.7 Å³ per formula unit, formation energy -2.479 eV/atom

### SrZn2
Space group P6_3/mmc (No. 194), 12 atoms in the conventional cell
Cell: a = 5.880 Å, c = 9.071 Å
Sr ×4 at 0.3333 0.6667 0.4461
Zn ×6 at 0.1583 0.3167 0.7500
Zn ×2 at 0.0000 0.0000 0.0000
Volume 67.9 Å³ per formula unit, formation energy -0.168 eV/atom

### NaMg6Ni
Space group P4/mmm (No. 123), 8 atoms in the conventional cell
Cell: a = 7.365 Å, c = 3.201 Å
Na ×1 at 0.5000 0.5000 0.5000
Mg ×2 at 0.0000 0.5000 0.5000
Mg ×4 at 0.7961 0.7961 0.0000
Ni ×1 at 0.0000 0.0000 0.5000
Volume 173.7 Å³ per formula unit, formation energy 0.008 eV/atom

### Pb2In4P6O23
Space group P1 (No. 1), 35 atoms in the conventional cell
Cell: a = 6.565 Å, b = 8.203 Å, c = 8.924 Å, α = 99.85 °, β = 104.07 °, γ = 103.92 °
In ×1 at 0.9654 0.7905 0.0472
In ×1 at 0.0209 0.2125 0.9484
In ×1 at 0.7756 0.1757 0.4250
In ×1 at 0.2267 0.8200 0.5745
P ×1 at 0.9906 0.5107 0.7392
P ×1 at 0.0132 0.4893 0.2593
P ×1 at 0.5219 0.8588 0.0905
P ×1 at 0.4902 0.1488 0.9142
P ×1 at 0.7829 0.8945 0.6600
P ×1 at 0.2171 0.1043 0.3428
Pb ×1 at 0.4632 0.5038 0.7228
Pb ×1 at 0.5376 0.4879 0.2695
O ×1 at 0.1003 0.3856 0.8116
O ×1 at 0.9067 0.6170 0.1904
O ×1 at 0.8188 0.4185 0.5795
O ×1 at 0.1856 0.5775 0.4192
O ×1 at 0.2845 0.7784 0.0705
O ×1 at 0.7072 0.2584 0.9089
O ×1 at 0.9176 0.9489 0.8425
O ×1 at 0.0717 0.0528 0.1643
O ×1 at 0.6136 0.7307 0.0006
O ×1 at 0.3792 0.2560 0.0079
O ×1 at 0.5537 0.7753 0.6452
O ×1 at 0.4467 0.2211 0.3534
O ×1 at 0.8676 0.5943 0.8408
O ×1 at 0.1348 0.4089 0.1541
O ×1 at 0.1888 0.6495 0.7290
O ×1 at 0.8164 0.3463 0.2672
O ×1 at 0.7603 0.0612 0.6152
O ×1 at 0.2429 0.9388 0.3886
O ×1 at 0.6634 0.9300 0.2618
O ×1 at 0.3312 0.0521 0.7533
O ×1 at 0.8922 0.7969 0.5600
O ×1 at 0.1145 0.2039 0.4482
O ×1 at 0.5572 0.0171 0.0115
Volume 438.8 Å³ per formula unit, formation energy -2.304 eV/atom


## Crystal structure (±5 kJ/mol per atom)

### Li2PdGa
Space group F-43m (No. 216), 16 atoms in the conventional cell
Cell: a = 6.021 Å
Li ×4 at 0.5000 0.0000 0.0000; neighbours 4 Li at 2.61 Å, 4 Ga at 2.61 Å, 6 Pd at 3.01 Å
Li ×4 at 0.2500 0.2500 0.2500; neighbours 4 Pd at 2.61 Å, 4 Li at 2.61 Å, 6 Ga at 3.01 Å
Ga ×4 at 0.7500 0.2500 0.2500; neighbours 4 Pd at 2.61 Å, 10 Li at 2.61–3.01 Å
Pd ×4 at 0.0000 0.5000 0.5000; neighbours 4 Ga at 2.61 Å, 10 Li at 2.61–3.01 Å
Volume 54.6 Å³ per formula unit, formation energy -200 kJ/mol
Same arrangement of atoms: MnNi2Sb, Mn2CoSi, Li2CdIn, Li2CuSn